## Relaxed crystal structures (computed, machine-learned potential, ±1.2 kcal/mol per atom)

### K2Ni12As7
Space group P-6 (No. 174), 21 atoms in the conventional cell
Cell: a = 9.488 Å, c = 3.806 Å
K ×1; neighbours 9 As at 3.01–3.86 Å, 12 Ni at 3.12–3.77 Å, 2 K at 3.81 Å
K ×1; neighbours 9 As at 3.04–3.96 Å, 12 Ni at 3.18–3.28 Å, 2 K at 3.81 Å
Ni ×3; neighbours 4 As at 2.37–2.48 Å, 5 Ni at 2.67–2.77 Å, 3 K at 3.18–3.27 Å
Ni ×3; neighbours 5 As at 2.42–2.64 Å, 9 Ni at 2.67–3.05 Å, 1 K at 3.77 Å
Ni ×3; neighbours 4 As at 2.27–2.40 Å, 7 Ni at 2.57–2.80 Å, 1 K at 3.22 Å
Ni ×3; neighbours 4 As at 2.36–2.41 Å, 5 Ni at 2.57–3.05 Å, 3 K at 3.12–3.28 Å
As ×1; neighbours 9 Ni at 2.27–2.56 Å
As ×3; neighbours 7 Ni at 2.33–2.64 Å, 3 K at 3.01–3.96 Å
As ×3; neighbours 7 Ni at 2.36–2.48 Å, 3 K at 3.04–3.86 Å
Volume 296.7 Å³ per formula unit, formation energy -159 kcal/mol

### MgCu2O4
Space group Pmmn (No. 59), 28 atoms in the conventional cell
Cell: a = 5.678 Å, b = 10.046 Å, c = 4.954 Å
Mg ×2; neighbours 6 O at 2.04–2.18 Å
Mg ×2; neighbours 6 O at 2.09–2.17 Å
Cu ×4; neighbours 6 O at 1.95–2.05 Å
Cu ×4; neighbours 6 O at 1.93–2.00 Å
O ×4; neighbours 3 Cu at 1.93–1.95 Å, 1 Mg at 2.04 Å
O ×4; neighbours 3 Cu at 1.96–1.98 Å, 1 Mg at 2.09 Å
O ×8; neighbours 3 Cu at 1.96–2.05 Å, 2 Mg at 2.17–2.18 Å
Volume 70.6 Å³ per formula unit, formation energy -181 kcal/mol

### Na6Ti4Nb4Si9S3O48
Space group P1 (No. 1), 222 atoms in the conventional cell
Cell: a = 8.737 Å, b = 15.136 Å, c = 21.942 Å, α = 89.75 °, β = 89.99 °, γ = 89.96 °
Na: neighbours 6 to 8 O at 2.24–2.99 Å
Ti: neighbours 6 O at 1.75–2.38 Å
Nb: neighbours 6 O at 1.82–2.29 Å
Si: neighbours 4 O at 1.58–1.67 Å
S: neighbours 4 O at 1.44–1.51 Å
O: neighbours 0 to 1 Si at 1.58–1.67 Å, 0 to 1 Nb at 1.82–2.29 Å, 0 to 1 S at 1.44–1.51 Å, 0 to 2 Na at 2.24–2.99 Å, 0 to 1 Ti at 1.75–2.38 Å
Volume 967.2 Å³ per formula unit, formation energy -4667 kcal/mol

### MgTi4O8
Space group P1 (No. 1), 13 atoms in the conventional cell
Cell: a = 4.842 Å, b = 4.903 Å, c = 5.703 Å, α = 89.18 °, β = 89.59 °, γ = 89.34 °
Mg ×1; neighbours 6 O at 1.96–2.07 Å
Ti ×1; neighbours 6 O at 1.88–2.18 Å
Ti ×1; neighbours 6 O at 1.98–2.13 Å, 1 Ti at 2.81 Å
Ti ×1; neighbours 6 O at 1.85–2.41 Å
Ti ×1; neighbours 6 O at 1.93–2.15 Å, 1 Ti at 2.81 Å
O ×1; neighbours 3 Ti at 1.96–2.13 Å, 1 Mg at 1.99 Å
O ×1; neighbours 3 Ti at 1.88–2.05 Å, 1 Mg at 2.04 Å
O ×1; neighbours 3 Ti at 1.88–2.05 Å, 1 Mg at 2.05 Å
O ×1; neighbours 3 Ti at 1.91–2.41 Å, 1 Mg at 2.07 Å
O ×1; neighbours 3 Ti at 1.94–2.18 Å, 1 Mg at 1.96 Å
O ×1; neighbours 3 Ti at 1.93–2.07 Å
O ×1; neighbours 3 Ti at 1.85–2.12 Å
O ×1; neighbours 1 Mg at 1.96 Å, 3 Ti at 1.99–2.14 Å
Volume 135.4 Å³ per formula unit, formation energy -909 kcal/mol

### Ba3WN4
Space group Pbca (No. 61), 64 atoms in the conventional cell
Cell: a = 10.330 Å, b = 12.052 Å, c = 10.880 Å
Ba ×8; neighbours 7 N at 2.72–3.64 Å
Ba ×8; neighbours 7 N at 2.72–3.61 Å
Ba ×8; neighbours 6 N at 2.67–3.20 Å
W ×8; neighbours 4 N at 1.87–1.88 Å
N ×8; neighbours 1 W at 1.88 Å, 6 Ba at 2.72–3.64 Å
N ×8; neighbours 1 W at 1.88 Å, 5 Ba at 2.70–3.61 Å
N ×8; neighbours 1 W at 1.87 Å, 4 Ba at 2.67–3.08 Å
N ×8; neighbours 1 W at 1.88 Å, 5 Ba at 2.68–3.23 Å
Volume 169.3 Å³ per formula unit, formation energy -182 kcal/mol

### RbSc5Te8
Space group C2/m (No. 12), 28 atoms in the conventional cell
Cell: a = 21.206 Å, b = 4.120 Å, c = 10.160 Å, β = 104.21 °
Rb ×2; neighbours 10 Te at 3.83–4.07 Å, 2 Rb at 4.12 Å
Sc ×4; neighbours 6 Te at 2.84–3.00 Å, 5 Sc at 3.64–4.12 Å
Sc ×2; neighbours 6 Te at 2.88–2.92 Å, 6 Sc at 3.94–4.12 Å
Sc ×4; neighbours 6 Te at 2.84–3.02 Å, 5 Sc at 3.64–4.12 Å
Te ×4; neighbours 4 Sc at 2.88–2.92 Å, 1 Rb at 4.07 Å
Te ×4; neighbours 3 Sc at 2.84–2.92 Å, 2 Rb at 3.83 Å
Te ×4; neighbours 3 Sc at 2.84–2.86 Å, 2 Rb at 4.03 Å
Te ×4; neighbours 5 Sc at 2.93–3.02 Å
Volume 430.2 Å³ per formula unit, formation energy -470 kcal/mol

### InGe3
Space group Pm-3m (No. 221), 4 atoms in the conventional cell
Cell: a = 4.327 Å
In ×1; neighbours 12 Ge at 3.06 Å
Ge ×3; neighbours 4 In at 3.06 Å
Volume 81.0 Å³ per formula unit, formation energy 33 kcal/mol

### LiSrCrF6
Space group P-31c (No. 163), 18 atoms in the conventional cell
Cell: a = 5.136 Å, c = 10.371 Å
Sr ×2; neighbours 6 F at 2.42 Å
Li ×2; neighbours 6 F at 2.01 Å
Cr ×2; neighbours 6 F at 1.90 Å
F ×12; neighbours 1 Cr at 1.90 Å, 1 Li at 2.01 Å, 1 Sr at 2.42 Å
Volume 118.5 Å³ per formula unit, formation energy -723 kcal/mol


### MgCe5
Space group P-62m (No. 189), 6 atoms in the conventional cell
Cell: a = 6.063 Å, c = 5.761 Å
Ce ×3 at 0.0000 0.3218 0.0000; neighbours 14 Ce at 3.38–4.94 Å, 2 Mg at 3.48 Å
Ce ×2 at 0.6667 0.3333 0.5000; neighbours 15 Ce at 3.50–4.94 Å, 3 Mg at 3.50 Å
Mg ×1 at 0.0000 0.0000 0.5000; neighbours 12 Ce at 3.48–3.50 Å
Volume 183.4 Å³ per formula unit, formation energy 2 kcal/mol

### Cu5Sn2Se7
Space group C2 (No. 5), 28 atoms in the conventional cell
Cell: a = 12.617 Å, b = 5.639 Å, c = 8.895 Å, β = 98.19 °
Cu ×2 at 0.5000 0.2296 0.5000; neighbours 4 Se at 2.40 Å
Cu ×4 at 0.3550 0.2422 0.0724; neighbours 4 Se at 2.38–2.43 Å
Cu ×4 at 0.2871 0.7352 0.3574; neighbours 4 Se at 2.39 Å
Sn ×4 at 0.0746 0.2218 0.2246; neighbours 4 Se at 2.53–2.62 Å
Se ×4 at 0.1476 0.4987 0.4391; neighbours 3 Cu at 2.40 Å, 1 Sn at 2.54 Å
Se ×2 at 0.5000 0.0027 0.0000; neighbours 2 Cu at 2.43 Å, 2 Sn at 2.62 Å
Se ×4 at 0.4213 0.4710 0.2907; neighbours 3 Cu at 2.38–2.40 Å, 1 Sn at 2.53 Å
Se ×4 at 0.2225 0.9735 0.1400; neighbours 3 Cu at 2.39 Å, 1 Sn at 2.53 Å
Volume 313.2 Å³ per formula unit, formation energy -124 kcal/mol

### Pb2ScTaO6
Space group Fm-3m (No. 225), 40 atoms in the conventional cell
Cell: a = 8.090 Å
Sc ×4 at 0.5000 0.5000 0.0000; neighbours 6 O at 2.07 Å
Ta ×4 at 0.0000 0.5000 0.0000; neighbours 6 O at 1.98 Å
Pb ×8 at 0.2500 0.7500 0.7500; neighbours 12 O at 2.86 Å
O ×24 at 0.0000 0.5000 0.7559; neighbours 1 Ta at 1.98 Å, 1 Sc at 2.07 Å, 4 Pb at 2.86 Å
Volume 132.4 Å³ per formula unit, formation energy -586 kcal/mol

### CsTbF5
Space group Cmce (No. 64), 56 atoms in the conventional cell
Cell: a = 13.895 Å, b = 8.171 Å, c = 8.171 Å
Cs ×8 at 0.2055 0.5000 0.0000; neighbours 13 F at 2.90–3.95 Å
Tb ×8 at 0.0000 0.6625 0.6620; neighbours 8 F at 2.07–2.26 Å
F ×8 at 0.0000 0.7092 0.9341; neighbours 2 Tb at 2.14–2.26 Å, 2 Cs at 3.37 Å
F ×8 at 0.0000 0.9348 0.7091; neighbours 2 Tb at 2.14–2.26 Å, 2 Cs at 3.37 Å
F ×8 at 0.0860 0.5000 0.5000; neighbours 2 Tb at 2.22 Å, 1 Cs at 2.90 Å
F ×16 at 0.1434 0.7121 0.7096; neighbours 1 Tb at 2.07 Å, 4 Cs at 3.04–3.95 Å
Volume 116.0 Å³ per formula unit, formation energy -581 kcal/mol